Crystal structure (computed, from a machine-learned potential, ±3 kJ/mol per atom)

### Sr2Mg4La14Ga12O45
Space group P1 (No. 1), 77 atoms in the conventional cell
Cell: a = 5.493 Å, b = 5.498 Å, c = 36.323 Å, α = 89.49 °, β = 85.78 °, γ = 60.05 °
Sr: neighbours 10 O at 2.43–3.39 Å
La: neighbours 8 to 12 O at 2.30–3.40 Å
Mg: neighbours 5 O at 1.93–2.24 Å
Ga: neighbours 4 to 6 O at 1.80–2.09 Å
O: neighbours 0 to 2 Ga at 1.80–2.09 Å, 1 to 4 La at 2.30–3.40 Å, 0 to 2 Sr at 2.43–3.39 Å, 0 to 2 Mg at 1.93–2.24 Å
Volume 947.4 Å³ per formula unit, formation energy -22934 kJ/mol